## Sc3Ni11Ge4 polymorphs (calculated, machine-learned potential, ±3 kcal/mol)

1) P6_3/mmc, 237.3 Å³ per formula unit, energy above the lowest 0.0 kcal/mol; a = 8.103 Å, c = 8.348 Å
   Sc (0.182, 0.818, 0.250): 10 Ni at 2.78–2.89 Å, 6 Ge at 3.06–3.30 Å, 2 Sc at 3.67 Å
   Ni (0.162, 0.838, 0.913): 3 Ge at 2.38–2.48 Å, 6 Ni at 2.50–2.72 Å, 3 Sc at 2.78–2.83 Å
   Ni (0.333, 0.667, 0.486): 3 Ge at 2.34 Å, 6 Ni at 2.55–2.62 Å, 3 Sc at 2.89 Å
   Ni (0.566, 0.434, 0.250): 2 Ge at 2.28 Å, 8 Ni at 2.46–2.62 Å, 2 Sc at 2.86 Å
   Ge (0.500, 0.500, 0.500): 8 Ni at 2.28–2.48 Å, 4 Sc at 3.06 Å
   Ge (0.000, 0.000, 0.500): 6 Ni at 2.38 Å, 6 Sc at 3.30 Å
2) P6_3/mmc, 235.0 Å³ per formula unit, energy above the lowest 17.8 kcal/mol; a = 8.043 Å, c = 8.391 Å
   Sc (0.197, 0.803, 0.250): 5 Ge at 2.75–3.00 Å, 10 Ni at 2.80–2.95 Å, 2 Sc at 3.28 Å
   Ni (0.153, 0.847, 0.906): 3 Ge at 2.51–2.54 Å, 6 Ni at 2.54–2.65 Å, 3 Sc at 2.82–2.95 Å
   Ni (0.564, 0.436, 0.250): 2 Ge at 2.28 Å, 8 Ni at 2.48–2.56 Å, 2 Sc at 2.80 Å
   Ni (0.333, 0.667, 0.497): 3 Ge at 2.32 Å, 6 Ni at 2.56–2.64 Å, 3 Sc at 2.81 Å
   Ge (0.500, 0.500, 0.500): 8 Ni at 2.28–2.54 Å, 4 Sc at 3.00 Å
   Ge (0.000, 0.000, 0.250): 6 Ni at 2.51 Å, 3 Sc at 2.75 Å


## ScGe polymorphs (±7 meV/atom)

a) Cmcm, 37.6 Å³ per formula unit, energy above the lowest 0 meV/atom; a = 3.992 Å, b = 10.032 Å, c = 3.755 Å
   Sc (0.500, 0.136, 0.750): 7 Ge at 2.74–3.02 Å, 10 Sc at 3.32–3.99 Å
   Ge (0.500, 0.410, 0.750): 2 Ge at 2.61 Å, 7 Sc at 2.74–3.02 Å

b) C2/m, 38.9 Å³ per formula unit, energy above the lowest 182 meV/atom; a = 5.254 Å, b = 4.132 Å, c = 3.722 Å, β = 105.4 °
   Sc (0.500, 0.500, 0.000): 8 Ge at 2.78–3.60 Å, 8 Sc at 3.34–4.13 Å
   Ge (0.000, 0.500, 0.500): 8 Sc at 2.78–3.60 Å